Relaxed crystal structures (computed, from a machine-learned potential, ±3 kJ/mol per atom)

KZnBr3O2
Space group P2_12_12_1 (No. 19), 28 atoms in the conventional cell
Cell: a = 6.306 Å, b = 8.593 Å, c = 14.443 Å
K ×4 at 0.1015 0.6015 0.6161; neighbours 1 O at 3.03 Å, 6 Br at 3.21–3.51 Å
Zn ×4 at 0.4957 0.3491 0.4483; neighbours 4 Br at 2.36–2.47 Å
Br ×4 at 0.6037 0.2573 0.3014; neighbours 1 Zn at 2.36 Å, 2 K at 3.21–3.31 Å
Br ×4 at 0.6041 0.1451 0.5587; neighbours 2 Zn at 2.47 Å, 1 K at 3.30 Å
Br ×4 at 0.5941 0.5907 0.5160; neighbours 1 Zn at 2.38 Å, 3 K at 3.26–3.51 Å
O ×4 at 0.9104 0.6667 0.3021; neighbours 1 O at 1.20 Å, 1 K at 3.03 Å
O ×4 at 0.9220 0.5702 0.2418; neighbours 1 O at 1.20 Å
Volume 195.7 Å³ per formula unit, formation energy -714 kJ/mol

---

KZnBr3O2
Space group P2_1/c (No. 14), 28 atoms in the conventional cell
Cell: a = 6.571 Å, b = 14.261 Å, c = 8.266 Å, β = 102.17 °
K ×4 at 0.2695 0.8363 0.5087; neighbours 2 O at 2.64–2.82 Å, 5 Br at 3.20–3.68 Å
Zn ×4 at 0.0495 0.9434 0.8480; neighbours 2 O at 2.00–2.03 Å, 2 Br at 2.36 Å
Br ×4 at 0.1988 0.4327 0.9037; neighbours 1 Zn at 2.36 Å, 3 K at 3.41–3.68 Å
Br ×4 at 0.6100 0.3824 0.6040; neighbours 1 Zn at 2.36 Å, 2 K at 3.20–3.40 Å
Br ×4 at 0.1506 0.1807 0.8831; neighbours 2 O at 1.69–1.75 Å
O ×4 at 0.9218 0.9276 0.0460; neighbours 1 Br at 1.75 Å, 2 Zn at 2.00–2.03 Å
O ×4 at 0.0736 0.7300 0.7193; neighbours 1 Br at 1.69 Å, 2 K at 2.64–2.82 Å
Volume 189.3 Å³ per formula unit, formation energy -626 kJ/mol

---

KZnBr3O2
Space group P2_1/c (No. 14), 28 atoms in the conventional cell
Cell: a = 6.051 Å, b = 14.344 Å, c = 9.732 Å, β = 101.29 °
K ×4 at 0.7451 0.2259 0.5039; neighbours 2 O at 3.00–3.18 Å, 6 Br at 3.25–3.82 Å
Zn ×4 at 0.5427 0.0001 0.6808; neighbours 4 Br at 2.34–2.52 Å
Br ×4 at 0.7173 0.5885 0.0060; neighbours 2 Zn at 2.50 Å, 2 K at 3.41–3.82 Å
Br ×4 at 0.1835 0.6033 0.7023; neighbours 1 Zn at 2.34 Å, 2 K at 3.25–3.31 Å
Br ×4 at 0.3248 0.8968 0.7859; neighbours 1 Zn at 2.35 Å, 2 K at 3.27 Å
O ×4 at 0.2956 0.2218 0.7898; neighbours 1 O at 1.20 Å, 1 K at 3.18 Å
O ×4 at 0.1782 0.2690 0.7024; neighbours 1 O at 1.20 Å, 1 K at 3.00 Å
Volume 207.1 Å³ per formula unit, formation energy -688 kJ/mol

---

K2OsBr6
Space group Fm-3m (No. 225), 36 atoms in the conventional cell
Cell: a = 10.230 Å
K ×8 at 0.2500 0.2500 0.2500; neighbours 12 Br at 3.62 Å
Os ×4 at 0.5000 0.5000 0.0000; neighbours 6 Br at 2.48 Å
Br ×24 at 0.0000 0.2425 0.0000; neighbours 1 Os at 2.48 Å, 4 K at 3.62 Å
Volume 267.7 Å³ per formula unit, formation energy -888 kJ/mol

K2PdBr4
Space group P4/mmm (No. 123), 7 atoms in the conventional cell
Cell: a = 7.333 Å, c = 4.217 Å
K ×2 at 0.0000 0.5000 0.5000; neighbours 8 Br at 3.35 Å
Pd ×1 at 0.0000 0.0000 0.0000; neighbours 4 Br at 2.44 Å
Br ×4 at 0.7649 0.7649 0.0000; neighbours 1 Pd at 2.44 Å, 4 K at 3.35 Å
Volume 226.7 Å³ per formula unit, formation energy -901 kJ/mol

---

K3PrBr6
Space group Fm-3m (No. 225), 40 atoms in the conventional cell
Cell: a = 11.762 Å
K ×8 at 0.2500 0.2500 0.2500; neighbours 12 Br at 4.16 Å
K ×4 at 0.5000 0.0000 0.5000; neighbours 6 Br at 3.04 Å
Pr ×4 at 0.0000 0.0000 0.5000; neighbours 6 Br at 2.84 Å
Br ×24 at 0.2417 0.0000 0.5000; neighbours 1 Pr at 2.84 Å, 5 K at 3.04–4.16 Å
Volume 406.8 Å³ per formula unit, formation energy -1893 kJ/mol